ASi2, A = Gd, Tb, Dy, Ho, Er, Tm, Yb and Lu, space group P6/mmm (No. 191) (computed, from a machine-learned potential, ±0.05 eV per atom)

compound  a (Å)  c (Å)  volume per formula unit (Å³)  A–Si distance (Å)  formation energy (eV per formula unit)
GdSi2     4.075  3.985  57.3                          3.08               -1.70
TbSi2     4.061  3.924  56.0                          3.06               -1.72
DySi2     4.063  3.893  55.7                          3.05               -1.67
HoSi2     4.061  3.861  55.2                          3.04               -1.63
ErSi2     4.058  3.834  54.7                          3.03               -1.57
TmSi2     4.052  3.814  54.2                          3.02               -1.48
YbSi2     4.016  3.987  55.7                          3.06               -1.20
LuSi2     4.052  3.765  53.5                          3.00               -1.25

---

XSi7N10, X = Ni, Pd and Pt, space group Pc (No. 7) (±1.2 kcal/mol per atom)

compound	a (Å)	b (Å)	c (Å)	β (°)	volume per formula unit (Å³)	energy of formation (kcal/mol)
NiSi7N10	6.618	6.845	9.626	105.2	210.4	-385
PdSi7N10	6.676	6.859	9.636	104.1	214.0	-364
PtSi7N10	6.675	6.878	9.663	103.9	215.3	-343